Lowest-energy products of mixtures of solids, 0 K (computed)

B2S3 + ReS2: no products of lower energy found

2 HgTe + Ti ⟶ 2 Hg + TiTe2
Formation energies (kcal/mol): HgTe -9; Ti 0; Hg 0; TiTe2 -55.
ΔE = 2×(0) + 1×(-55) − 2×(-9) − 1×(0) = -37 ± 4 kcal/mol

AcCl3 + BiCl3: no products of lower energy found

Cs2Se + CdSe: no products of lower energy found

* * *

CaS + PtS: no products of lower energy found

2 AsF3 + 3 Fe = 2 As + 3 FeF2
Formation energies (kJ/mol): AsF3 -869; Fe 0; As 0; FeF2 -714.
ΔE = 2×(0) + 3×(-714) − 2×(-869) − 3×(0) = -404 ± 20 kJ/mol

HoF3 + Th: no products of lower energy found

CsBr + Pr: no products of lower energy found

SiCl4 + Bi: no products of lower energy found

PF5 + CsF = CsPF6
Formation energies (kJ/mol): PF5 -1622.0; CsF -555.3; CsPF6 -2355.6.
ΔE = 1×(-2355.6) − 1×(-1622.0) − 1×(-555.3) ≈ -178 ± 6 kJ/mol

Bi2Te3 + 6 K = 2 Bi + 3 K2Te
Formation energies (kJ/mol): Bi2Te3 -83; K 0; Bi 0; K2Te -343.
ΔE = 2×(0) + 3×(-343) − 1×(-83) − 6×(0) = -946 ± 40 kJ/mol

EuBr3 + SrBr2: no products of lower energy found

PdS2 + Li2S: no products of lower energy found

Er2Se3 + 2 Gd = Er + ErSe + 2 GdSe
Formation energies (kJ/mol): Er2Se3 -1042.3; Gd 0.0; Er 0.0; ErSe -385.8; GdSe -396.8.
ΔE = 1×(0.0) + 1×(-385.8) + 2×(-396.8) − 1×(-1042.3) − 2×(0.0) ≈ -137 ± 30 kJ/mol